Relaxed crystal structures (computed, ±0.03 eV/atom)

HoPS
Space group Pnma (No. 62), 24 atoms in the conventional cell
Cell: a = 5.304 Å, b = 5.268 Å, c = 16.458 Å
Ho ×4 at 0.9846 0.7500 0.8624
Ho ×4 at 0.5144 0.7500 0.1459
P ×8 at 0.7907 0.9651 0.4976
S ×4 at 0.9857 0.7500 0.6888
S ×4 at 0.5112 0.7500 0.3161
Volume 57.5 Å³ per formula unit, formation energy -1.814 eV/atom

---

AgScO3
Space group Cmmm (No. 65), 20 atoms in the conventional cell
Cell: a = 7.860 Å, b = 10.057 Å, c = 3.148 Å
Sc ×4 at 0.2500 0.2500 0.0000
Ag ×2 at 0.5000 0.5000 0.5000
Ag ×2 at 0.5000 0.0000 0.5000
O ×8 at 0.1737 0.1366 0.5000
O ×4 at 0.5000 0.1329 0.0000
Volume 62.2 Å³ per formula unit, formation energy -1.897 eV/atom

---

Cu2YbS2
Space group P-3m1 (No. 164), 5 atoms in the conventional cell
Cell: a = 3.918 Å, c = 6.440 Å
Yb ×1 at 0.0000 0.0000 0.5000
Cu ×2 at 0.6667 0.3333 0.1270
S ×2 at 0.6667 0.3333 0.7544
Volume 85.6 Å³ per formula unit, formation energy -1.147 eV/atom
Same arrangement of atoms: LiNi2S2, Cu2TmS2, CaAl2Sn2, Li2CaN2

---

Na2La2In2SiS5O24
Space group P1 (No. 1), 108 atoms in the conventional cell
Cell: a = 8.551 Å, b = 8.637 Å, c = 23.592 Å, α = 90.96 °, β = 90.09 °, γ = 118.28 °
Na: neighbours 5 to 7 O at 2.18–2.94 Å
La: neighbours 7 to 9 O at 2.13–3.40 Å
In: neighbours 6 O at 1.97–2.29 Å
Si: neighbours 4 O at 1.59–1.71 Å
S: neighbours 4 O at 1.43–1.52 Å
O: neighbours 0 to 1 Si at 1.59–1.71 Å, 0 to 2 La at 2.13–3.40 Å, 0 to 1 Na at 2.18–2.94 Å, 0 to 1 S at 1.43–1.52 Å, 0 to 1 In at 1.97–2.29 Å
Volume 511.4 Å³ per formula unit, formation energy -2.193 eV/atom

---

Sr2NdSbO6
Space group Pn-3 (No. 201), 40 atoms in the conventional cell, origin choice 2
Cell: a = 8.366 Å
Sr ×2 at 0.2500 0.2500 0.2500
Sr ×6 at 0.7500 0.7500 0.2500
Nd ×4 at 0.5000 0.5000 0.5000
Sb ×4 at 0.0000 0.0000 0.0000
O ×24 at 0.9670 0.0394 0.2310
Volume 146.4 Å³ per formula unit, formation energy -2.936 eV/atom
Same arrangement of atoms: Eu2BiSbO6, LaEu2NbO6, Sr2YBiO6, Sr2CeHfO6

---

Li10Mn3V5O16
Space group P1 (No. 1), 34 atoms in the conventional cell
Cell: a = 5.870 Å, b = 5.960 Å, c = 9.753 Å, α = 88.36 °, β = 89.19 °, γ = 60.61 °
Li ×1 at 0.1784 0.1951 0.0522
Li ×1 at 0.5927 0.1882 0.0460
Li ×1 at 0.3269 0.3312 0.2625
Li ×1 at 0.1995 0.5900 0.0403
Li ×1 at 0.7995 0.3948 0.5470
Li ×1 at 0.9932 0.0000 0.9840
Li ×1 at 0.6579 0.6575 0.7640
Li ×1 at 0.7915 0.8105 0.5484
Li ×1 at 0.9891 0.0208 0.4799
Li ×1 at 0.3854 0.7928 0.5479
Mn ×1 at 0.1529 0.6696 0.7786
Mn ×1 at 0.8274 0.8398 0.2782
Mn ×1 at 0.3283 0.8382 0.2805
V ×1 at 0.1606 0.1709 0.7785
V ×1 at 0.3243 0.3427 0.5210
V ×1 at 0.6501 0.6721 0.0220
V ×1 at 0.6514 0.1712 0.7792
V ×1 at 0.8182 0.3527 0.2781
O ×1 at 0.9779 0.0261 0.6677
O ×1 at 0.4780 0.0162 0.6560
O ×1 at 0.6529 0.1928 0.4053
O ×1 at 0.0043 0.0262 0.1728
O ×1 at 0.3302 0.3166 0.8972
O ×1 at 0.1444 0.2061 0.4054
O ×1 at 0.4932 0.4794 0.6534
O ×1 at 0.0085 0.4908 0.6489
O ×1 at 0.9697 0.5102 0.1480
O ×1 at 0.8315 0.3302 0.8974
O ×1 at 0.1674 0.6947 0.4083
O ×1 at 0.5037 0.4989 0.1469
O ×1 at 0.6430 0.6692 0.3943
O ×1 at 0.8070 0.8544 0.9100
O ×1 at 0.4861 0.9832 0.1561
O ×1 at 0.3267 0.8377 0.9071
Volume 297.2 Å³ per formula unit, formation energy -2.277 eV/atom

* * *

Relaxed crystal structures (±1.2 kcal/mol per atom)

NaInO2
Space group R-3m (No. 166), 12 atoms in the conventional cell
Cell: a = 3.220 Å, c = 16.266 Å
Na ×3 at 0.3333 0.6667 0.1667; neighbours 6 O at 2.42 Å
In ×3 at 0.0000 0.0000 0.0000; neighbours 6 O at 2.19 Å
O ×6 at 0.6667 0.3333 0.0711; neighbours 3 In at 2.19 Å, 3 Na at 2.42 Å
Volume 48.7 Å³ per formula unit, formation energy -180 kcal/mol
Same arrangement of atoms: TlNdS2, RbKCl2, LiCoO2, NaNdS2

Ba6Dy2Ga4O15
Space group P2/c (No. 13), 54 atoms in the conventional cell
Cell: a = 7.942 Å, b = 5.947 Å, c = 18.393 Å, β = 91.29 °
Ba ×4 at 0.4997 0.7549 0.0786; neighbours 10 O at 2.51–3.21 Å
Ba ×4 at 0.0265 0.7509 0.0904; neighbours 10 O at 2.71–3.55 Å
Ba ×2 at 0.0000 0.7191 0.7500; neighbours 10 O at 2.63–3.61 Å
Ba ×2 at 0.5000 0.6701 0.7500; neighbours 8 O at 2.68–2.98 Å
Dy ×4 at 0.2464 0.7480 0.9099; neighbours 6 O at 2.21–2.36 Å
Ga ×4 at 0.2451 0.7453 0.5587; neighbours 4 O at 1.85–1.87 Å
Ga ×4 at 0.2294 0.7751 0.2657; neighbours 4 O at 1.80–1.86 Å
O ×2 at 0.0000 0.1963 0.7500; neighbours 2 Ga at 1.85 Å, 4 Ba at 2.84–3.11 Å
O ×4 at 0.2324 0.5140 0.0030; neighbours 1 Ga at 1.85 Å, 1 Dy at 2.21 Å, 4 Ba at 2.71–3.08 Å
O ×4 at 0.0480 0.7671 0.6097; neighbours 1 Ga at 1.85 Å, 1 Dy at 2.36 Å, 3 Ba at 2.63–3.11 Å
O ×4 at 0.2321 0.0170 0.9921; neighbours 1 Ga at 1.87 Å, 1 Dy at 2.21 Å, 4 Ba at 2.86–3.05 Å
O ×4 at 0.3098 0.3333 0.6818; neighbours 1 Ga at 1.80 Å, 4 Ba at 2.51–3.61 Å
O ×4 at 0.2487 0.4468 0.8369; neighbours 1 Ga at 1.86 Å, 1 Dy at 2.24 Å, 4 Ba at 2.78–2.99 Å
O ×4 at 0.2783 0.9541 0.8080; neighbours 1 Ga at 1.83 Å, 1 Dy at 2.26 Å, 4 Ba at 2.68–3.55 Å
O ×4 at 0.4670 0.7565 0.5908; neighbours 1 Ga at 1.85 Å, 1 Dy at 2.28 Å, 4 Ba at 2.93–3.13 Å
Volume 434.2 Å³ per formula unit, formation energy -1874 kcal/mol

Li7Mn5O12
Space group P1 (No. 1), 24 atoms in the conventional cell
Cell: a = 5.844 Å, b = 5.883 Å, c = 6.382 Å, α = 76.35 °, β = 75.36 °, γ = 86.24 °
Li ×1 at 0.8325 0.8320 0.6655; neighbours 6 O at 2.04–2.37 Å
Li ×1 at 0.8365 0.3376 0.6655; neighbours 6 O at 2.01–2.16 Å
Li ×1 at 0.3285 0.8303 0.6603; neighbours 6 O at 2.02–2.20 Å
Li ×1 at 0.1670 0.6717 0.3376; neighbours 6 O at 2.04–2.14 Å
Li ×1 at 0.4915 0.9803 0.9952; neighbours 5 O at 1.97–2.20 Å
Li ×1 at 0.4997 0.5063 0.9844; neighbours 6 O at 2.02–2.23 Å
Li ×1 at 0.1731 0.1543 0.3467; neighbours 6 O at 2.04–2.19 Å
Mn ×1 at 0.0065 0.5091 0.9998; neighbours 6 O at 1.89–1.98 Å, 1 Mn at 2.82 Å
Mn ×1 at 0.6601 0.1597 0.3409; neighbours 6 O at 1.91–2.23 Å, 1 Mn at 2.79 Å
Mn ×1 at 0.3347 0.3336 0.6682; neighbours 6 O at 1.89–1.94 Å, 2 Mn at 2.79–2.82 Å
Mn ×1 at 0.0060 0.0037 0.9998; neighbours 6 O at 1.89–2.22 Å
Mn ×1 at 0.6580 0.6681 0.3327; neighbours 6 O at 1.86–2.21 Å
O ×1 at 0.1026 0.1046 0.6868; neighbours 2 Mn at 1.89–1.94 Å, 4 Li at 2.01–2.37 Å
O ×1 at 0.5636 0.5624 0.6496; neighbours 2 Mn at 1.92 Å, 4 Li at 2.01–2.34 Å
O ×1 at 0.4299 0.9033 0.3220; neighbours 2 Mn at 1.86–2.13 Å, 4 Li at 1.97–2.09 Å
O ×1 at 0.2160 0.7406 0.0005; neighbours 2 Mn at 1.89–1.91 Å, 4 Li at 2.04–2.20 Å
O ×1 at 0.7566 0.7323 0.0043; neighbours 3 Mn at 1.90–2.22 Å, 3 Li at 2.04–2.12 Å
O ×1 at 0.9122 0.9351 0.3248; neighbours 3 Mn at 1.91–2.21 Å, 3 Li at 2.05–2.11 Å
O ×1 at 0.0883 0.5662 0.6857; neighbours 2 Mn at 1.89–1.92 Å, 4 Li at 2.10–2.11 Å
O ×1 at 0.5754 0.0979 0.6598; neighbours 2 Mn at 1.91 Å, 4 Li at 2.03–2.20 Å
O ×1 at 0.4129 0.3907 0.3544; neighbours 3 Mn at 1.89–2.20 Å, 3 Li at 2.06–2.23 Å
O ×1 at 0.2534 0.2775 0.9849; neighbours 3 Mn at 1.91–2.20 Å, 3 Li at 2.03–2.19 Å
O ×1 at 0.7818 0.2636 0.0161; neighbours 3 Mn at 1.95–1.98 Å, 2 Li at 2.12 Å
O ×1 at 0.9135 0.4390 0.3143; neighbours 3 Mn at 1.89–2.23 Å, 3 Li at 2.12–2.19 Å
Volume 206.3 Å³ per formula unit, formation energy -1207 kcal/mol

CsRb2AlI6
Space group Fm-3m (No. 225), 40 atoms in the conventional cell
Cell: a = 12.404 Å
Cs ×4 at 0.5000 0.0000 0.0000; neighbours 6 I at 3.48 Å
Rb ×8 at 0.7500 0.7500 0.7500; neighbours 12 I at 4.40 Å
Al ×4 at 0.0000 0.5000 0.5000; neighbours 6 I at 2.72 Å
I ×24 at 0.7197 0.0000 0.5000; neighbours 1 Al at 2.72 Å, 1 Cs at 3.48 Å, 4 Rb at 4.40 Å
Volume 477.1 Å³ per formula unit, formation energy -286 kcal/mol
Same arrangement of atoms: Ba2SmMoO6, Ba2YbRuO6, Ba2SrUO6, K2TlRhF6

Nd3SbO7
Space group Cmcm (No. 63), 44 atoms in the conventional cell
Cell: a = 10.840 Å, b = 7.440 Å, c = 7.600 Å
Nd ×4 at 0.0000 0.0000 0.0000; neighbours 8 O at 2.38–2.71 Å
Nd ×8 at 0.7282 0.7931 0.7500; neighbours 7 O at 2.28–2.65 Å
Sb ×4 at 0.5000 0.0000 0.0000; neighbours 6 O at 1.97–1.99 Å
O ×16 at 0.6263 0.8128 0.0347; neighbours 1 Sb at 1.97 Å, 3 Nd at 2.41–2.71 Å
O ×8 at 0.1310 0.0220 0.7500; neighbours 4 Nd at 2.28–2.38 Å
O ×4 at 0.5000 0.9195 0.7500; neighbours 2 Sb at 1.99 Å, 2 Nd at 2.65 Å
Volume 153.2 Å³ per formula unit, formation energy -819 kcal/mol

BaSrDySbO6
Space group F-43m (No. 216), 40 atoms in the conventional cell
Cell: a = 8.345 Å
Ba ×4 at 0.5000 0.5000 0.0000; neighbours 12 O at 2.95 Å
Sr ×4 at 0.5000 0.0000 0.0000; neighbours 12 O at 2.95 Å
Dy ×4 at 0.7500 0.7500 0.2500; neighbours 6 O at 2.20 Å
Sb ×4 at 0.2500 0.7500 0.2500; neighbours 6 O at 1.97 Å
O ×24 at 0.5140 0.7500 0.7500; neighbours 1 Sb at 1.97 Å, 1 Dy at 2.20 Å, 2 Sr at 2.95 Å, 2 Ba at 2.95 Å
Volume 145.3 Å³ per formula unit, formation energy -695 kcal/mol
Same arrangement of atoms: SrZnEuWO6, BaSrYbReO6, NaEuSnNbO6, NaCaTbWO6

CdN2O8
Space group P2_1/c (No. 14), 44 atoms in the conventional cell
Cell: a = 6.573 Å, b = 6.711 Å, c = 13.465 Å, β = 96.05 °
Cd ×4 at 0.7501 0.6967 0.2496; neighbours 8 O at 2.33–2.50 Å
N ×4 at 0.5798 0.0022 0.3577; neighbours 3 O at 1.23–1.30 Å
N ×4 at 0.9634 0.3923 0.3560; neighbours 3 O at 1.23–1.30 Å
O ×4 at 0.5101 0.9470 0.2677; neighbours 1 N at 1.30 Å, 2 Cd at 2.33–2.39 Å
O ×4 at 0.7277 0.9133 0.3994; neighbours 1 N at 1.23 Å, 1 Cd at 2.50 Å
O ×4 at 0.4906 0.1413 0.3949; neighbours 1 N at 1.24 Å, 1 Cd at 2.40 Å
O ×4 at 0.0603 0.2534 0.3970; neighbours 1 N at 1.23 Å, 1 Cd at 2.47 Å
O ×4 at 0.9993 0.4398 0.2656; neighbours 1 N at 1.30 Å, 2 Cd at 2.34–2.37 Å
O ×4 at 0.8340 0.4914 0.3942; neighbours 1 N at 1.23 Å, 1 Cd at 2.40 Å
O ×4 at 0.3598 0.6228 0.4206; neighbours 1 O at 1.21 Å
O ×4 at 0.2298 0.7505 0.4187; neighbours 1 O at 1.21 Å
Volume 147.7 Å³ per formula unit, formation energy -110 kcal/mol

BeRh2Al
Space group Fm-3m (No. 225), 16 atoms in the conventional cell
Cell: a = 5.745 Å
Be ×4 at 0.5000 0.5000 0.5000; neighbours 8 Rh at 2.49 Å
Al ×4 at 0.0000 0.5000 0.5000; neighbours 8 Rh at 2.49 Å
Rh ×8 at 0.7500 0.7500 0.7500; neighbours 4 Al at 2.49 Å, 4 Be at 2.49 Å, 6 Rh at 2.87 Å
Volume 47.4 Å³ per formula unit, formation energy -82 kcal/mol
Same arrangement of atoms: Ac2AuZn, LiSr2Cd, LiMg2Ni, Ca2ZnSn